Relaxed crystal structures (computed, ±0.03 eV per atom)

### K2CuC4O10
Space group P-1 (No. 2), 34 atoms in the conventional cell
Cell: a = 7.292 Å, b = 8.335 Å, c = 8.888 Å, α = 112.05 °, β = 90.42 °, γ = 93.74 °
K ×2 at 0.1822 0.6857 0.5485; neighbours 7 O at 2.67–3.03 Å
K ×2 at 0.3058 0.6707 0.0725; neighbours 9 O at 2.67–3.50 Å
Cu ×1 at 0.0000 0.0000 0.0000; neighbours 4 O at 1.93 Å
Cu ×1 at 0.5000 0.0000 0.5000; neighbours 4 O at 1.92 Å
C ×2 at 0.2846 0.2148 0.4351; neighbours 2 O at 1.22–1.28 Å, 1 C at 1.55 Å
C ×2 at 0.0712 0.3471 0.1429; neighbours 2 O at 1.23–1.29 Å, 1 C at 1.55 Å
C ×2 at 0.2591 0.2674 0.0998; neighbours 2 O at 1.23–1.28 Å, 1 C at 1.55 Å
C ×2 at 0.1770 0.0336 0.3723; neighbours 2 O at 1.22–1.29 Å, 1 C at 1.55 Å
O ×2 at 0.3977 0.3648 0.1114; neighbours 1 C at 1.23 Å, 2 K at 2.68–2.82 Å
O ×2 at 0.9786 0.9853 0.6869; neighbours 1 C at 1.22 Å, 1 K at 2.86 Å
O ×2 at 0.4545 0.2130 0.4730; neighbours 1 C at 1.28 Å, 1 Cu at 1.93 Å, 1 K at 2.76 Å
O ×2 at 0.2413 0.2971 0.7805; neighbours 1 O at 1.21 Å, 2 K at 3.22–3.50 Å
O ×2 at 0.2679 0.9114 0.3860; neighbours 1 C at 1.29 Å, 1 Cu at 1.92 Å, 2 K at 2.78–2.81 Å
O ×2 at 0.6688 0.8241 0.2350; neighbours 1 O at 1.21 Å, 1 K at 2.97 Å
O ×2 at 0.2041 0.3427 0.4452; neighbours 1 C at 1.22 Å, 2 K at 2.67–2.81 Å
O ×2 at 0.2509 0.1019 0.0494; neighbours 1 C at 1.28 Å, 1 Cu at 1.94 Å
O ×2 at 0.9309 0.2357 0.1046; neighbours 1 C at 1.29 Å, 1 Cu at 1.93 Å, 2 K at 2.67–3.03 Å
O ×2 at 0.0631 0.5050 0.2058; neighbours 1 C at 1.23 Å, 3 K at 2.72–3.49 Å
Volume 249.7 Å³ per formula unit, formation energy -21.74 eV per formula unit

### K5CuCO5
Space group Aem2 (No. 39), 48 atoms in the conventional cell
Cell: a = 8.866 Å, b = 10.552 Å, c = 10.275 Å
K ×4 at 0.2208 0.2500 0.8182; neighbours 5 O at 2.59–3.34 Å
K ×8 at 0.2547 0.5492 0.9933; neighbours 5 O at 2.62–2.92 Å
K ×4 at 0.2338 0.2500 0.1937; neighbours 5 O at 2.53–2.86 Å
K ×4 at 0.5000 0.5000 0.2520; neighbours 8 O at 2.65–3.20 Å
Cu ×4 at 0.0000 0.5000 0.2439; neighbours 2 O at 1.80 Å
C ×4 at 0.5114 0.7500 0.9773; neighbours 3 O at 1.29 Å
O ×8 at 0.2017 0.5154 0.2445; neighbours 1 Cu at 1.80 Å, 5 K at 2.59–2.86 Å
O ×4 at 0.5890 0.2500 0.8865; neighbours 1 C at 1.29 Å, 6 K at 2.53–3.34 Å
O ×8 at 0.5624 0.6442 0.0212; neighbours 1 C at 1.29 Å, 6 K at 2.62–3.20 Å
Volume 240.3 Å³ per formula unit, formation energy -19.18 eV per formula unit

### K2CuC2O6
Space group Fdd2 (No. 43), 88 atoms in the conventional cell
Cell: a = 11.292 Å, b = 17.659 Å, c = 6.048 Å
K ×16 at 0.4216 0.2000 0.8052; neighbours 8 O at 2.65–3.15 Å
Cu ×8 at 0.0000 0.5000 0.4996; neighbours 4 O at 1.93 Å
C ×16 at 0.4187 0.1266 0.2948; neighbours 3 O at 1.25–1.31 Å
O ×16 at 0.4176 0.0957 0.4899; neighbours 1 C at 1.30 Å, 1 Cu at 1.93 Å, 2 K at 2.65–2.92 Å
O ×16 at 0.4007 0.1996 0.2863; neighbours 1 C at 1.31 Å, 1 Cu at 1.93 Å, 3 K at 2.68–3.15 Å
O ×16 at 0.4394 0.0883 0.1243; neighbours 1 C at 1.25 Å, 3 K at 2.74–2.78 Å
Volume 150.8 Å³ per formula unit, formation energy -18.68 eV per formula unit

### Na2LiCuCPO7
Space group P2_1/m (No. 11), 26 atoms in the conventional cell
Cell: a = 4.965 Å, b = 6.469 Å, c = 8.832 Å, β = 92.17 °
Na ×4 at 0.2570 0.4894 0.7536; neighbours 7 O at 2.23–2.70 Å
Li ×2 at 0.7346 0.7500 0.8800; neighbours 4 O at 1.94–2.13 Å
Cu ×2 at 0.7274 0.2500 0.6400; neighbours 5 O at 1.91–2.16 Å
P ×2 at 0.8400 0.7500 0.5846; neighbours 4 O at 1.51–1.55 Å
C ×2 at 0.7555 0.2500 0.9568; neighbours 3 O at 1.27–1.29 Å
O ×2 at 0.3497 0.7500 0.9128; neighbours 1 C at 1.28 Å, 1 Li at 1.94 Å, 2 Na at 2.23 Å
O ×2 at 0.5902 0.2500 0.8400; neighbours 1 C at 1.29 Å, 1 Cu at 1.92 Å, 2 Na at 2.37 Å
O ×2 at 0.0099 0.2500 0.9419; neighbours 1 C at 1.27 Å, 1 Li at 1.98 Å, 2 Na at 2.61 Å
O ×4 at 0.7745 0.5614 0.6845; neighbours 1 P at 1.55 Å, 1 Cu at 2.06 Å, 1 Li at 2.13 Å, 2 Na at 2.49–2.70 Å
O ×2 at 0.3061 0.2500 0.5691; neighbours 1 P at 1.51 Å, 1 Cu at 2.16 Å, 2 Na at 2.27 Å
O ×2 at 0.1477 0.7500 0.5617; neighbours 1 P at 1.55 Å, 1 Cu at 1.91 Å, 2 Na at 2.44 Å
Volume 141.7 Å³ per formula unit, formation energy -27.06 eV per formula unit